## Crystal structures (calculated, ±0.05 eV/atom)

TlSmS2O9
Space group P2_1/c (No. 14), 52 atoms in the conventional cell
Cell: a = 9.921 Å, b = 8.966 Å, c = 10.335 Å, β = 118.05 °
Sm ×4 at 0.7552 0.6429 0.0100; neighbours 9 O at 2.36–2.72 Å
Tl ×4 at 0.2592 0.7321 0.2672; neighbours 8 O at 2.79–3.09 Å
S ×4 at 0.5568 0.8625 0.6665; neighbours 4 O at 1.47 Å
S ×4 at 0.9590 0.8341 0.3595; neighbours 4 O at 1.47 Å
O ×4 at 0.0282 0.2527 0.0107; neighbours 1 S at 1.48 Å, 1 Sm at 2.44 Å, 1 Tl at 2.95 Å
O ×4 at 0.5820 0.7773 0.7973; neighbours 1 S at 1.47 Å, 1 Sm at 2.38 Å, 1 Tl at 3.07 Å
O ×4 at 0.9436 0.7303 0.2437; neighbours 1 S at 1.47 Å, 1 Sm at 2.39 Å, 1 Tl at 3.03 Å
O ×4 at 0.8214 0.5714 0.8105; neighbours 1 S at 1.48 Å, 1 Sm at 2.52 Å, 1 Tl at 2.84 Å
O ×4 at 0.7542 0.9458 0.0277; neighbours 1 Sm at 2.72 Å
O ×4 at 0.5448 0.7621 0.5478; neighbours 1 S at 1.48 Å, 1 Sm at 2.45 Å, 1 Tl at 2.96 Å
O ×4 at 0.6874 0.9614 0.6975; neighbours 1 S at 1.48 Å, 1 Sm at 2.51 Å, 1 Tl at 2.79 Å
O ×4 at 0.4150 0.9477 0.6192; neighbours 1 S at 1.47 Å, 1 Sm at 2.36 Å, 1 Tl at 3.09 Å
O ×4 at 0.9036 0.4245 0.1008; neighbours 1 S at 1.47 Å, 1 Sm at 2.36 Å, 1 Tl at 3.09 Å
Volume 202.8 Å³ per formula unit, formation energy -1.774 eV/atom

---

Sb5IO7
Space group P-62c (No. 190), 26 atoms in the conventional cell
Cell: a = 6.745 Å, c = 12.550 Å
Sb ×4 at 0.6667 0.3333 0.4511; neighbours 3 O at 1.98 Å
Sb ×6 at 0.6430 0.6804 0.2500; neighbours 3 O at 1.96–2.04 Å
I ×2 at 0.0000 0.0000 0.0000
O ×12 at 0.5535 0.0574 0.1390; neighbours 2 Sb at 1.96–1.98 Å
O ×2 at 0.6667 0.3333 0.7500; neighbours 3 Sb at 2.04 Å
Volume 247.2 Å³ per formula unit, formation energy -1.361 eV/atom

---

CeC2
Space group I4/mmm (No. 139), 6 atoms in the conventional cell
Cell: a = 3.840 Å, c = 6.457 Å
Ce ×2 at 0.5000 0.5000 0.5000; neighbours 10 C at 2.58–2.79 Å, 12 Ce at 3.84–4.22 Å
C ×4 at 0.5000 0.5000 0.1001; neighbours 1 C at 1.29 Å, 5 Ce at 2.58–2.79 Å
Volume 47.6 Å³ per formula unit, formation energy -0.319 eV/atom
Same arrangement of atoms: TbC2, SrC2, HoC2, GdC2

---

K3ReC4N4O2
Space group P-1 (No. 2), 14 atoms in the conventional cell
Cell: a = 6.246 Å, b = 6.863 Å, c = 7.381 Å, α = 108.80 °, β = 108.87 °, γ = 101.89 °
K ×2 at 0.4482 0.1473 0.7988; neighbours 2 O at 2.76 Å, 4 N at 2.79–3.60 Å
K ×1 at 0.0000 0.5000 0.5000; neighbours 2 O at 2.79 Å, 2 N at 2.83 Å
Re ×1 at 0.0000 0.0000 0.0000; neighbours 2 O at 1.78 Å, 2 N at 2.09 Å, 2 C at 2.13 Å
C ×2 at 0.1001 0.8999 0.2503; neighbours 1 N at 1.17 Å, 1 Re at 2.13 Å
C ×2 at 0.5189 0.5623 0.7542; neighbours 1 N at 1.17 Å
N ×2 at 0.3069 0.2822 0.1650; neighbours 1 C at 1.17 Å, 1 Re at 2.09 Å, 1 K at 3.03 Å
N ×2 at 0.1560 0.8400 0.3839; neighbours 1 C at 1.17 Å, 4 K at 2.79–3.60 Å
O ×2 at 0.8336 0.1421 0.1127; neighbours 1 Re at 1.78 Å, 3 K at 2.76–2.79 Å
Volume 265.9 Å³ per formula unit, formation energy -0.543 eV/atom